Relaxed crystal structures (calculated, ±5 kJ/mol per atom)

Rb4Cu5Cl9
Space group Pc (No. 7), 72 atoms in the conventional cell
Cell: a = 14.415 Å, b = 8.430 Å, c = 15.589 Å, β = 106.22 °
Rb ×2 at 0.9995 0.6612 0.4992; neighbours 8 Cl at 3.17–3.62 Å
Rb ×2 at 0.9851 0.8395 0.2086; neighbours 9 Cl at 3.29–3.83 Å
Rb ×2 at 0.4719 0.5162 0.0216; neighbours 8 Cl at 3.24–3.47 Å
Rb ×2 at 0.4757 0.9753 0.3849; neighbours 8 Cl at 3.17–3.76 Å
Rb ×2 at 0.7310 0.8363 0.6197; neighbours 8 Cl at 3.20–3.60 Å
Rb ×2 at 0.7446 0.6514 0.9152; neighbours 9 Cl at 3.29–3.82 Å
Rb ×2 at 0.2554 0.5167 0.7347; neighbours 8 Cl at 3.18–3.69 Å
Rb ×2 at 0.2606 0.9872 0.0995; neighbours 8 Cl at 3.25–3.57 Å
Cu ×2 at 0.5590 0.3915 0.7886; neighbours 4 Cl at 2.24–2.73 Å
Cu ×2 at 0.5606 0.1236 0.6678; neighbours 4 Cl at 2.29–2.58 Å
Cu ×2 at 0.1719 0.6216 0.9552; neighbours 4 Cl at 2.28–2.60 Å
Cu ×2 at 0.1726 0.8932 0.8346; neighbours 4 Cl at 2.27–2.62 Å
Cu ×2 at 0.7496 0.3710 0.6707; neighbours 4 Cl at 2.32–2.41 Å
Cu ×2 at 0.7817 0.9054 0.3775; neighbours 3 Cl at 2.25–2.28 Å
Cu ×2 at 0.9759 0.6378 0.7331; neighbours 4 Cl at 2.31–2.45 Å
Cu ×2 at 0.9864 0.8529 0.9500; neighbours 4 Cl at 2.30–2.44 Å
Cu ×2 at 0.5080 0.7560 0.7092; neighbours 4 Cl at 2.19–2.74 Å
Cu ×2 at 0.2186 0.2564 0.9096; neighbours 4 Cl at 2.20–2.65 Å
Cl ×2 at 0.4692 0.6578 0.8244; neighbours 2 Cu at 2.19–2.73 Å, 4 Rb at 3.23–3.82 Å
Cl ×2 at 0.4740 0.8801 0.5810; neighbours 2 Cu at 2.19–2.58 Å, 4 Rb at 3.17–3.60 Å
Cl ×2 at 0.0946 0.8115 0.6942; neighbours 2 Cu at 2.27–2.45 Å, 4 Rb at 3.22–3.57 Å
Cl ×2 at 0.0892 0.6979 0.0566; neighbours 2 Cu at 2.30–2.32 Å, 4 Rb at 3.32–3.61 Å
Cl ×2 at 0.8362 0.3035 0.8157; neighbours 2 Cu at 2.25–2.33 Å, 3 Rb at 3.17–3.73 Å
Cl ×2 at 0.8933 0.7968 0.8079; neighbours 2 Cu at 2.30–2.31 Å, 3 Rb at 3.22–3.83 Å
Cl ×2 at 0.8707 0.9939 0.0102; neighbours 2 Cu at 2.27–2.44 Å, 4 Rb at 3.31–3.51 Å
Cl ×2 at 0.8671 0.5041 0.6159; neighbours 2 Cu at 2.34–2.38 Å, 4 Rb at 3.26–3.46 Å
Cl ×2 at 0.6479 0.9703 0.7895; neighbours 3 Cu at 2.28–2.74 Å, 3 Rb at 3.26–3.39 Å
Cl ×2 at 0.6374 0.5538 0.7068; neighbours 3 Cu at 2.36–2.53 Å, 3 Rb at 3.22–3.29 Å
Cl ×2 at 0.6253 0.3249 0.9318; neighbours 1 Cu at 2.24 Å, 4 Rb at 3.20–3.34 Å
Cl ×2 at 0.6472 0.2018 0.5703; neighbours 2 Cu at 2.32 Å, 4 Rb at 3.32–3.76 Å
Cl ×2 at 0.2552 0.1482 0.7945; neighbours 2 Cu at 2.20–2.62 Å, 4 Rb at 3.24–3.75 Å
Cl ×2 at 0.2589 0.3738 0.0407; neighbours 2 Cu at 2.20–2.60 Å, 4 Rb at 3.18–3.62 Å
Cl ×2 at 0.0849 0.4689 0.8343; neighbours 3 Cu at 2.34–2.65 Å, 3 Rb at 3.28–3.33 Å
Cl ×2 at 0.0912 0.0524 0.9159; neighbours 3 Cu at 2.37–2.54 Å, 3 Rb at 3.20–3.29 Å
Cl ×2 at 0.2968 0.7691 0.9351; neighbours 2 Cu at 2.28 Å, 4 Rb at 3.29–3.69 Å
Cl ×2 at 0.4337 0.2677 0.6881; neighbours 2 Cu at 2.29 Å, 4 Rb at 3.29–3.60 Å
Volume 454.8 Å³ per formula unit, formation energy -2463 kJ/mol

---

CaGeO3
Space group Pm-3m (No. 221), 5 atoms in the conventional cell
Cell: a = 3.714 Å
Ca ×1 at 0.0000 0.0000 0.0000; neighbours 12 O at 2.63 Å
Ge ×1 at 0.5000 0.5000 0.5000; neighbours 6 O at 1.86 Å
O ×3 at 0.5000 0.5000 0.0000; neighbours 2 Ge at 1.86 Å, 4 Ca at 2.63 Å
Volume 51.2 Å³ per formula unit, formation energy -1236 kJ/mol

---

Ca11Pb2N10
Space group P2 (No. 3), 46 atoms in the conventional cell
Cell: a = 15.158 Å, b = 3.580 Å, c = 15.716 Å, β = 94.57 °
Ca ×1 at 0.0000 0.3693 0.0000; neighbours 6 N at 2.32–2.79 Å
Ca ×1 at 0.5000 0.0085 0.5000; neighbours 4 N at 2.48 Å
Ca ×2 at 0.4605 0.5113 0.2640; neighbours 4 N at 2.40–2.59 Å
Ca ×2 at 0.9847 0.0055 0.7580; neighbours 6 N at 2.49–2.81 Å
Ca ×2 at 0.7243 0.5084 0.5059; neighbours 4 N at 2.36–2.51 Å
Ca ×2 at 0.2269 0.0033 0.9845; neighbours 4 N at 2.35–2.66 Å
Ca ×2 at 0.8132 0.5055 0.2052; neighbours 7 N at 2.32–3.00 Å
Ca ×2 at 0.7638 0.0075 0.6838; neighbours 5 N at 2.41–2.57 Å
Ca ×2 at 0.0807 0.5082 0.4087; neighbours 4 N at 2.38–2.43 Å
Ca ×2 at 0.3792 0.0080 0.8613; neighbours 4 N at 2.44–2.51 Å
Ca ×2 at 0.5954 0.5120 0.9246; neighbours 3 N at 2.38–2.41 Å
Ca ×2 at 0.1382 0.0100 0.6195; neighbours 4 N at 2.35–2.55 Å
Pb ×2 at 0.1730 0.5203 0.1412; neighbours 1 N at 2.17 Å
Pb ×2 at 0.3647 0.0095 0.6545; neighbours 1 N at 2.13 Å
N ×2 at 0.4163 0.5088 0.4200; neighbours 1 N at 1.30 Å, 4 Ca at 2.48–2.59 Å
N ×2 at 0.0656 0.8181 0.9192; neighbours 1 N at 1.25 Å, 5 Ca at 2.32–3.00 Å
N ×2 at 0.0607 0.5113 0.6764; neighbours 6 Ca at 2.35–2.56 Å
N ×2 at 0.4638 0.0120 0.1622; neighbours 5 Ca at 2.38–2.44 Å
N ×2 at 0.3145 0.5073 0.9423; neighbours 6 Ca at 2.35–2.90 Å
N ×2 at 0.8238 0.0084 0.5356; neighbours 6 Ca at 2.36–2.57 Å
N ×2 at 0.6518 0.5080 0.6353; neighbours 1 N at 1.30 Å, 4 Ca at 2.39–2.54 Å
N ×2 at 0.8978 0.0620 0.1223; neighbours 1 N at 1.25 Å, 5 Ca at 2.43–2.79 Å
N ×2 at 0.8632 0.5072 0.7283; neighbours 1 Pb at 2.17 Å, 5 Ca at 2.38–2.59 Å
N ×2 at 0.7380 0.0083 0.2607; neighbours 1 Pb at 2.13 Å, 4 Ca at 2.32–2.55 Å
Volume 425.0 Å³ per formula unit, formation energy -1253 kJ/mol

---

RbMnO3
Space group Pm (No. 6), 5 atoms in the conventional cell
Cell: a = 4.866 Å, b = 3.150 Å, c = 4.893 Å, β = 90.59 °
Rb ×1 at 0.0370 0.5000 0.9597; neighbours 11 O at 2.84–3.52 Å
Mn ×1 at 0.5778 0.0000 0.4225; neighbours 4 O at 1.64–1.82 Å
O ×1 at 0.5240 0.0000 0.0911; neighbours 1 Mn at 1.64 Å, 4 Rb at 2.91–3.03 Å
O ×1 at 0.4494 0.5000 0.5543; neighbours 2 Mn at 1.82 Å, 3 Rb at 2.84–3.52 Å
O ×1 at 0.9119 0.0000 0.4724; neighbours 1 Mn at 1.64 Å, 4 Rb at 2.92–3.03 Å
Volume 75.0 Å³ per formula unit, formation energy -763 kJ/mol

---

AuGa2
Space group Fm-3m (No. 225), 12 atoms in the conventional cell
Cell: a = 6.030 Å
Ga ×8 at 0.7500 0.7500 0.7500; neighbours 4 Au at 2.61 Å, 6 Ga at 3.02 Å
Au ×4 at 0.0000 0.0000 0.5000; neighbours 8 Ga at 2.61 Å
Volume 54.8 Å³ per formula unit, formation energy -68 kJ/mol

---

NbS2
Space group P6_3/mmc (No. 194), 6 atoms in the conventional cell
Cell: a = 3.312 Å, c = 13.153 Å
Nb ×2 at 0.6667 0.3333 0.2500; neighbours 6 S at 2.47 Å
S ×4 at 0.0000 0.0000 0.3688; neighbours 3 Nb at 2.47 Å
Volume 62.5 Å³ per formula unit, formation energy -326 kJ/mol

---

Bi12O16F5
Space group C2/m (No. 12), 66 atoms in the conventional cell
Cell: a = 26.157 Å, b = 3.726 Å, c = 10.378 Å, β = 101.61 °
Bi ×4 at 0.3109 0.0000 0.9326; neighbours 4 O at 2.20–2.33 Å, 2 F at 2.77 Å
Bi ×4 at 0.0671 0.0000 0.9324; neighbours 8 O at 2.31–2.64 Å
Bi ×4 at 0.4426 0.0000 0.7620; neighbours 4 O at 2.16–2.38 Å, 2 F at 2.80 Å
Bi ×4 at 0.1849 0.0000 0.7556; neighbours 7 O at 2.20–2.52 Å
Bi ×4 at 0.0678 0.5000 0.6022; neighbours 4 O at 2.19–2.33 Å, 2 F at 2.64 Å
Bi ×4 at 0.3099 0.0000 0.5567; neighbours 4 O at 2.23–2.29 Å, 2 F at 2.62 Å
O ×4 at 0.1579 0.0000 0.9618; neighbours 4 Bi at 2.23–2.38 Å
O ×4 at 0.4010 0.0000 0.9457; neighbours 4 Bi at 2.31–2.38 Å
O ×4 at 0.4651 0.5000 0.8722; neighbours 4 Bi at 2.20–2.61 Å
O ×4 at 0.2219 0.5000 0.8880; neighbours 3 Bi at 2.20–2.40 Å
O ×4 at 0.0255 0.5000 0.7639; neighbours 4 Bi at 2.16–2.64 Å
O ×4 at 0.0990 0.0000 0.7138; neighbours 4 Bi at 2.20–2.57 Å
O ×4 at 0.1584 0.5000 0.6332; neighbours 4 Bi at 2.28–2.33 Å
O ×4 at 0.2242 0.0000 0.5528; neighbours 4 Bi at 2.23–2.52 Å
F ×4 at 0.3106 0.5000 0.7346; neighbours 4 Bi at 2.62–2.77 Å
F ×4 at 0.3949 0.5000 0.5744; neighbours 2 Bi at 2.80 Å
F ×2 at 0.0000 0.0000 0.5000; neighbours 4 Bi at 2.64 Å
Volume 495.4 Å³ per formula unit, formation energy -4379 kJ/mol

---

Eu2As3
Space group P2/c (No. 13), 40 atoms in the conventional cell
Cell: a = 12.227 Å, b = 5.926 Å, c = 18.515 Å, β = 130.52 °
Eu ×2 at 0.5000 0.9805 0.2500; neighbours 10 As at 3.15–3.95 Å, 8 Eu at 3.91–4.43 Å
Eu ×4 at 0.8769 0.7527 0.0018; neighbours 8 As at 3.12–3.41 Å, 8 Eu at 3.88–4.29 Å
Eu ×4 at 0.7363 0.5427 0.2472; neighbours 10 As at 3.06–3.94 Å, 7 Eu at 3.81–4.43 Å
Eu ×2 at 0.0000 0.8938 0.2500; neighbours 10 As at 2.99–3.49 Å, 6 Eu at 3.81–4.34 Å
Eu ×4 at 0.6338 0.7387 0.5079; neighbours 8 As at 3.06–3.42 Å, 8 Eu at 4.05–4.38 Å
As ×4 at 0.6611 0.9577 0.6705; neighbours 2 As at 2.51–2.52 Å, 6 Eu at 3.09–3.49 Å
As ×4 at 0.7859 0.7380 0.4216; neighbours 1 As at 2.48 Å, 6 Eu at 3.10–3.38 Å
As ×4 at 0.6871 0.7741 0.0777; neighbours 1 As at 2.51 Å, 6 Eu at 3.06–3.41 Å
As ×4 at 0.5800 0.4718 0.3402; neighbours 2 As at 2.48–2.55 Å, 6 Eu at 3.10–3.33 Å
As ×4 at 0.9582 0.3812 0.1684; neighbours 2 As at 2.48–2.61 Å, 6 Eu at 3.12–3.94 Å
As ×4 at 0.1105 0.9068 0.6598; neighbours 2 As at 2.52–2.61 Å, 6 Eu at 2.99–3.95 Å
Volume 127.5 Å³ per formula unit, formation energy -517 kJ/mol